## Bond lengths by coordination number (computed, from a machine-learned potential)

- Na(I)–S: neighbours 4, average length, median 2.80 Å, average length, middle 80% 2.76–2.82 Å, crystals 9, example RbNaS
- Na(I)–S: neighbours 5, average length, median 2.93 Å, average length, middle 80% 2.83–3.04 Å, crystals 8, example NaLiS
- Na(I)–S: neighbours 6, average length, median 2.91 Å, average length, middle 80% 2.86–2.99 Å, crystals 20, example NaGdS2

---

| bond | neighbours | average length, median (Å) | average length, middle 80% (Å) | crystals | example |
| --- | --- | --- | --- | --- | --- |
| Na–Se | 4 | 2.87 | 2.69–2.93 | 22 | NaCu3MnSe4 |
| Na–Se | 5 | 3.01 | 2.96–3.06 | 19 | Na4Zn3Se5 |
| Na–Se | 6 | 3.02 | 2.92–3.13 | 99 | Na4Cr13Se23 |
| Na–Se | 8 | 3.17 | 3.10–3.21 | 12 | NaNd8Se12 |

---

bond: Nb(V)–Cl
neighbours: 6
average length, median (Å): 2.35
average length, middle 80% (Å): 2.35–2.40
crystals: 11
example: KNbCl6

---

bond   neighbours  average length, median (Å)  average length, middle 80% (Å)  crystals  example
Np–Se  8           2.95                        2.90–3.06                       7         KNp2Se6